Relaxed crystal structure (computed, machine-learned potential, ±0.03 eV/atom)

### CuI
Space group P3m1 (No. 156), 12 atoms in the conventional cell
Cell: a = 4.153 Å, c = 21.299 Å
Cu ×1 at 0.6667 0.3333 0.7842
Cu ×1 at 0.0000 0.0000 0.0487
Cu ×1 at 0.6667 0.3333 0.4514
Cu ×1 at 0.6667 0.3333 0.1176
Cu ×1 at 0.3333 0.6667 0.7153
Cu ×1 at 0.0000 0.0000 0.3826
I ×1 at 0.6667 0.3333 0.3287
I ×1 at 0.6667 0.3333 0.6615
I ×1 at 0.0000 0.0000 0.1716
I ×1 at 0.0000 0.0000 0.5054
I ×1 at 0.3333 0.6667 0.8382
I ×1 at 0.6667 0.3333 0.9949
Volume 53.0 Å³ per formula unit, formation energy -0.340 eV/atom